Relaxed crystal structures (computed, from a machine-learned potential, ±0.04 eV per atom)

### Rb2Ta2P7O24
Space group P-1 (No. 2), 70 atoms in the conventional cell
Cell: a = 5.160 Å, b = 10.787 Å, c = 18.223 Å, α = 90.13 °, β = 90.06 °, γ = 95.14 °
Rb ×2 at 0.2863 0.2723 0.7530; neighbours 8 O at 2.84–3.14 Å
Rb ×2 at 0.7252 0.0189 0.7518; neighbours 10 O at 2.81–3.74 Å
Ta ×2 at 0.7008 0.8073 0.5241; neighbours 6 O at 1.92–1.97 Å
Ta ×2 at 0.2926 0.1931 0.0300; neighbours 6 O at 1.92–1.97 Å
P ×2 at 0.7648 0.0441 0.4012; neighbours 4 O at 1.47–1.56 Å
P ×2 at 0.2429 0.9641 0.8996; neighbours 4 O at 1.47–1.56 Å
P ×2 at 0.1735 0.7058 0.4140; neighbours 4 O at 1.47–1.61 Å
P ×2 at 0.8207 0.2973 0.9214; neighbours 4 O at 1.47–1.61 Å
P ×2 at 0.6886 0.5372 0.6256; neighbours 4 O at 1.45–1.61 Å
P ×2 at 0.3490 0.4730 0.1264; neighbours 4 O at 1.45–1.61 Å
P ×2 at 0.9410 0.6508 0.7518; neighbours 4 O at 1.49–1.57 Å
O ×2 at 0.7514 0.9623 0.4717; neighbours 1 P at 1.56 Å, 1 Ta at 1.92 Å
O ×2 at 0.2544 0.0450 0.9706; neighbours 1 P at 1.56 Å, 1 Ta at 1.92 Å
O ×2 at 0.4827 0.8840 0.5962; neighbours 1 P at 1.55 Å, 1 Ta at 1.96 Å, 1 Rb at 3.37 Å
O ×2 at 0.5101 0.1079 0.0984; neighbours 1 P at 1.55 Å, 1 Ta at 1.96 Å, 1 Rb at 3.24 Å
O ×2 at 0.0036 0.8559 0.5841; neighbours 1 P at 1.56 Å, 1 Ta at 1.94 Å
O ×2 at 0.9894 0.1350 0.0869; neighbours 1 P at 1.55 Å, 1 Ta at 1.94 Å, 1 Rb at 3.74 Å
O ×2 at 0.7878 0.9729 0.3333; neighbours 1 P at 1.47 Å, 3 Rb at 2.95–3.07 Å
O ×2 at 0.2213 0.0360 0.8320; neighbours 1 P at 1.47 Å, 3 Rb at 2.92–3.00 Å
O ×2 at 0.3921 0.7617 0.4648; neighbours 1 P at 1.54 Å, 1 Ta at 1.95 Å
O ×2 at 0.6016 0.2514 0.9747; neighbours 1 P at 1.54 Å, 1 Ta at 1.94 Å
O ×2 at 0.9156 0.7287 0.4510; neighbours 1 P at 1.53 Å, 1 Ta at 1.97 Å
O ×2 at 0.0766 0.2773 0.9602; neighbours 1 P at 1.53 Å, 1 Ta at 1.97 Å
O ×2 at 0.1989 0.7431 0.3368; neighbours 1 P at 1.47 Å, 3 Rb at 2.98–3.14 Å
O ×2 at 0.7908 0.2486 0.8463; neighbours 1 P at 1.47 Å, 3 Rb at 3.01–3.14 Å
O ×2 at 0.8174 0.4415 0.5747; neighbours 2 P at 1.58–1.61 Å
O ×2 at 0.1823 0.5540 0.0757; neighbours 2 P at 1.58–1.61 Å
O ×2 at 0.6507 0.6458 0.5746; neighbours 1 P at 1.52 Å, 1 Ta at 1.97 Å
O ×2 at 0.3268 0.3461 0.0898; neighbours 1 P at 1.52 Å, 1 Ta at 1.97 Å
O ×2 at 0.4659 0.4866 0.6681; neighbours 1 P at 1.45 Å, 1 Rb at 2.87 Å
O ×2 at 0.6065 0.5307 0.1447; neighbours 1 P at 1.45 Å, 1 Rb at 2.84 Å
O ×2 at 0.9357 0.5860 0.6747; neighbours 2 P at 1.57–1.61 Å
O ×2 at 0.1659 0.4584 0.1977; neighbours 2 P at 1.56–1.61 Å
O ×2 at 0.7977 0.7641 0.7553; neighbours 1 P at 1.49 Å, 1 Rb at 2.81 Å
O ×2 at 0.2182 0.6993 0.7707; neighbours 1 P at 1.52 Å
Volume 505.1 Å³ per formula unit, formation energy -88.67 eV per formula unit

### RbTaP2O8
Space group C2/m (No. 12), 24 atoms in the conventional cell
Cell: a = 8.554 Å, b = 5.217 Å, c = 8.281 Å, β = 93.68 °
Rb ×2 at 0.5000 0.5000 0.0000; neighbours 10 O at 2.97–3.18 Å
Ta ×2 at 0.5000 0.5000 0.5000; neighbours 6 O at 1.93–1.96 Å
P ×4 at 0.3598 0.0000 0.7050; neighbours 4 O at 1.47–1.55 Å
O ×4 at 0.6822 0.0000 0.1257; neighbours 1 P at 1.47 Å, 3 Rb at 2.97–3.18 Å
O ×8 at 0.4586 0.7630 0.6615; neighbours 1 P at 1.55 Å, 1 Ta at 1.96 Å, 1 Rb at 3.12 Å
O ×4 at 0.7826 0.0000 0.4216; neighbours 1 P at 1.55 Å, 1 Ta at 1.93 Å
Volume 184.4 Å³ per formula unit, formation energy -32.92 eV per formula unit

### RbTh2P3O12
Space group C2/c (No. 15), 72 atoms in the conventional cell
Cell: a = 17.692 Å, b = 6.875 Å, c = 8.092 Å, β = 102.36 °
Rb ×4 at 0.5000 0.9039 0.7500; neighbours 10 O at 2.82–3.50 Å
Th ×8 at 0.1543 0.9071 0.0327; neighbours 9 O at 2.35–2.60 Å
P ×8 at 0.1910 0.4107 0.1820; neighbours 4 O at 1.51–1.56 Å
P ×4 at 0.0000 0.0975 0.2500; neighbours 4 O at 1.53–1.55 Å
O ×8 at 0.3561 0.9035 0.8468; neighbours 1 P at 1.52 Å, 1 Th at 2.37 Å, 1 Rb at 2.82 Å
O ×8 at 0.4738 0.2825 0.5891; neighbours 1 P at 1.53 Å, 1 Th at 2.43 Å, 2 Rb at 2.90–3.15 Å
O ×8 at 0.3458 0.2536 0.9318; neighbours 1 P at 1.51 Å, 1 Th at 2.35 Å, 1 Rb at 3.50 Å
O ×8 at 0.2967 0.1528 0.6294; neighbours 1 P at 1.56 Å, 2 Th at 2.45–2.51 Å
O ×8 at 0.0719 0.9713 0.2452; neighbours 1 P at 1.55 Å, 2 Th at 2.52–2.60 Å, 1 Rb at 2.88 Å
O ×8 at 0.2759 0.5497 0.6698; neighbours 1 P at 1.55 Å, 2 Th at 2.46–2.48 Å
Volume 240.3 Å³ per formula unit, formation energy -58.55 eV per formula unit